Crystal structures (computed, ±3 kJ/mol per atom)

### Al4Cr13Si2Sb2O28
Space group Cm (No. 8), 98 atoms in the conventional cell
Cell: a = 5.621 Å, b = 22.966 Å, c = 8.506 Å, β = 101.13 °
Al ×4 at 0.2039 0.2811 0.6674; neighbours 4 O at 1.75–1.78 Å
Al ×4 at 0.7792 0.2841 0.3391; neighbours 5 O at 1.76–2.27 Å
Cr ×4 at 0.2519 0.1440 0.6392; neighbours 5 O at 2.00–2.45 Å
Cr ×4 at 0.7735 0.4311 0.3510; neighbours 5 O at 2.01–2.25 Å
Cr ×4 at 0.7615 0.1453 0.3669; neighbours 5 O at 2.01–2.23 Å
Cr ×4 at 0.7339 0.0668 0.6549; neighbours 5 O at 1.96–2.24 Å
Cr ×4 at 0.9956 0.2865 0.0011; neighbours 6 O at 1.98–2.20 Å
Cr ×2 at 0.0061 0.0000 0.0089; neighbours 5 O at 2.03–2.41 Å
Cr ×4 at 0.0092 0.4272 0.0023; neighbours 6 O at 1.93–2.10 Å
Si ×2 at 0.2635 0.5000 0.3237; neighbours 4 O at 1.61–1.63 Å
Si ×2 at 0.7413 0.5000 0.6831; neighbours 4 O at 1.60–1.63 Å
Sb ×4 at 0.4943 0.3598 0.9850; neighbours 4 O at 2.08–2.23 Å
O ×4 at 0.6638 0.3500 0.3976; neighbours 1 Al at 1.76 Å, 3 Cr at 2.02–2.23 Å
O ×4 at 0.0970 0.2766 0.3602; neighbours 2 Al at 1.76 Å, 1 Cr at 2.01 Å
O ×2 at 0.5496 0.5000 0.3232; neighbours 1 Si at 1.61 Å, 2 Cr at 2.01 Å
O ×2 at 0.1237 0.5000 0.1378; neighbours 1 Si at 1.62 Å, 2 Cr at 2.06 Å
O ×4 at 0.3831 0.2250 0.6100; neighbours 3 Al at 1.76–2.27 Å, 1 Cr at 2.03 Å
O ×4 at 0.8103 0.1522 0.6108; neighbours 1 Al at 1.75 Å, 3 Cr at 2.05–2.45 Å
O ×4 at 0.2045 0.2127 0.1206; neighbours 1 Al at 1.83 Å, 2 Cr at 2.09–2.20 Å, 1 Sb at 2.23 Å
O ×4 at 0.2505 0.2683 0.8781; neighbours 1 Al at 1.78 Å, 2 Cr at 1.98–2.01 Å
O ×2 at 0.3481 0.0000 0.8753; neighbours 1 Si at 1.63 Å, 3 Cr at 2.10–2.41 Å
O ×4 at 0.2813 0.4373 0.8961; neighbours 3 Cr at 1.93–2.03 Å, 1 Sb at 2.20 Å
O ×4 at 0.1798 0.4413 0.4065; neighbours 1 Si at 1.63 Å, 3 Cr at 2.08–2.25 Å
O ×4 at 0.7143 0.4239 0.1094; neighbours 3 Cr at 2.02–2.18 Å, 1 Sb at 2.08 Å
O ×4 at 0.8294 0.4418 0.6003; neighbours 1 Si at 1.63 Å, 3 Cr at 2.06–2.24 Å
O ×2 at 0.4526 0.5000 0.6592; neighbours 1 Si at 1.60 Å, 2 Cr at 1.96 Å
O ×4 at 0.2103 0.3586 0.1222; neighbours 3 Cr at 2.05–2.19 Å, 1 Sb at 2.15 Å
O ×4 at 0.3800 0.1419 0.8759; neighbours 3 Cr at 1.98–2.00 Å
Volume 538.7 Å³ per formula unit, formation energy −10967 kJ/mol

### MgEuRe2O8
Space group C2/m (No. 12), 24 atoms in the conventional cell
Cell: a = 9.020 Å, b = 6.282 Å, c = 6.316 Å, β = 93.59 °
Eu ×2 at 0.0000 0.0000 0.5000; neighbours 6 O at 2.47–2.49 Å
Mg ×2 at 0.0000 0.0000 0.0000; neighbours 6 O at 2.03–2.14 Å
Re ×4 at 0.6220 0.0000 0.1323; neighbours 5 O at 1.80–2.14 Å, 1 Re at 2.68 Å
O ×8 at 0.5962 0.7300 0.2179; neighbours 1 Re at 1.80 Å, 1 Mg at 2.14 Å, 1 Eu at 2.49 Å
O ×4 at 0.6137 0.0000 0.8452; neighbours 2 Re at 1.81–2.14 Å
O ×4 at 0.1765 0.0000 0.8156; neighbours 1 Re at 1.83 Å, 1 Mg at 2.03 Å, 1 Eu at 2.47 Å
Volume 178.6 Å³ per formula unit, formation energy −2345 kJ/mol